Crystal structures (calculated, machine-learned potential, ±5 kJ/mol per atom)

### Ba3BN3
Space group P6_3/m (No. 176), 14 atoms in the conventional cell
Cell: a = 7.717 Å, c = 5.510 Å
Ba ×6 at 0.9313 0.6316 0.2500
B ×2 at 0.6667 0.3333 0.7500
N ×6 at 0.8542 0.5405 0.7500
Volume 142.1 Å³ per formula unit, formation energy -530 kJ/mol

### LiCuAuO2
Space group I4mm (No. 107), 10 atoms in the conventional cell
Cell: a = 2.873 Å, c = 12.855 Å
Li ×2 at 0.0000 0.0000 0.3501
Cu ×2 at 0.5000 0.5000 0.1944
Au ×2 at 0.0000 0.0000 0.0132
O ×2 at 0.5000 0.5000 0.3584
O ×2 at 0.0000 0.0000 0.1776
Volume 53.1 Å³ per formula unit, formation energy -404 kJ/mol

### Mo2B5
Space group Cm (No. 8), 28 atoms in the conventional cell
Cell: a = 8.250 Å, b = 2.974 Å, c = 10.647 Å, β = 101.26 °
B ×2 at 0.2240 0.0000 0.1276
B ×2 at 0.0754 0.5000 0.8577
B ×2 at 0.2489 0.0000 0.7010
B ×2 at 0.0644 0.5000 0.3036
B ×2 at 0.3631 0.5000 0.5097
B ×2 at 0.2187 0.0000 0.5429
B ×2 at 0.1407 0.5000 0.4578
B ×2 at 0.0137 0.5000 0.9985
B ×2 at 0.2129 0.5000 0.0085
B ×2 at 0.3175 0.0000 0.9998
Mo ×2 at 0.9564 0.0000 0.1569
Mo ×2 at 0.3583 0.5000 0.8469
Mo ×2 at 0.0129 0.5000 0.6454
Mo ×2 at 0.2934 0.0000 0.3437
Volume 64.0 Å³ per formula unit, formation energy 25 kJ/mol

### Ce2Sn5
Space group Cmmm (No. 65), 28 atoms in the conventional cell
Cell: a = 4.535 Å, b = 34.979 Å, c = 4.618 Å
Ce ×4 at 0.5000 0.0689 0.5000
Ce ×4 at 0.5000 0.2031 0.5000
Sn ×2 at 0.5000 0.5000 0.5000
Sn ×2 at 0.0000 0.5000 0.0000
Sn ×4 at 0.5000 0.3622 0.5000
Sn ×4 at 0.5000 0.1383 0.0000
Sn ×4 at 0.5000 0.4292 0.0000
Sn ×4 at 0.5000 0.2790 0.0000
Volume 183.2 Å³ per formula unit, formation energy -479 kJ/mol

### Mg6ZnMnO8
Space group P4/mmm (No. 123), 16 atoms in the conventional cell
Cell: a = 4.235 Å, c = 8.459 Å
Mg ×1 at 0.5000 0.5000 0.0000
Mg ×1 at 0.5000 0.5000 0.5000
Mg ×4 at 0.5000 0.0000 0.7473
Mn ×1 at 0.0000 0.0000 0.0000
Zn ×1 at 0.0000 0.0000 0.5000
O ×2 at 0.0000 0.0000 0.7450
O ×2 at 0.5000 0.5000 0.7500
O ×2 at 0.5000 0.0000 0.0000
O ×2 at 0.5000 0.0000 0.5000
Volume 151.7 Å³ per formula unit, formation energy -4325 kJ/mol

### BaHCl
Space group P4/nmm (No. 129), 6 atoms in the conventional cell, origin choice 2
Cell: a = 4.348 Å, c = 7.164 Å
Ba ×2 at 0.7500 0.7500 0.7918
H ×2 at 0.2500 0.7500 0.0000
Cl ×2 at 0.2500 0.2500 0.6528
Volume 67.7 Å³ per formula unit, formation energy -541 kJ/mol